## Crystal structures of Cr3As (computed, ±0.6 kcal/mol)

a) Pm-3n, 48.3 Å³ per formula unit, relative energy 0.0 kcal/mol
   Cr: 10 Cr at 2.29–2.81 Å, 4 As at 2.56 Å
   As: 12 Cr at 2.56 Å

b) Fm-3m, 49.2 Å³ per formula unit, relative energy 18.0 kcal/mol
   Cr: 10 Cr at 2.52–2.91 Å, 4 As at 2.52 Å
   Cr: 8 Cr at 2.52 Å, 6 As at 2.91 Å
   As: 14 Cr at 2.52–2.91 Å

c) I4/mmm, 50.0 Å³ per formula unit, relative energy 17.2 kcal/mol
   Cr: 8 Cr at 2.51–2.66 Å, 4 As at 2.66 Å
   Cr: 4 As at 2.51 Å, 8 Cr at 2.66 Å
   As: 12 Cr at 2.51–2.66 Å

---

## Crystal structures of Cr3Fe (±7 meV/atom)

1) Fm-3m, 47.5 Å³ per formula unit, relative energy 24 meV/atom; a = 5.748 Å
   Cr (0.250, 0.250, 0.250): 10 Cr at 2.49–2.87 Å, 4 Fe at 2.49 Å
   Cr (0.000, 0.000, 0.000): 8 Cr at 2.49 Å, 6 Fe at 2.87 Å
   Fe (0.000, 0.000, 0.500): 14 Cr at 2.49–2.87 Å
2) Immm, 47.3 Å³ per formula unit, relative energy 0 meV/atom; a = 2.895 Å, b = 4.063 Å, c = 8.047 Å
   Cr (0.000, 0.500, 0.000): 10 Cr at 2.45–2.89 Å, 4 Fe at 2.49 Å
   Cr (0.000, 0.000, 0.746): 10 Cr at 2.45–2.89 Å, 4 Fe at 2.51–2.83 Å
   Fe (0.500, 0.000, 0.000): 12 Cr at 2.49–2.83 Å, 2 Fe at 2.89 Å
3) Pm-3m, 47.6 Å³ per formula unit, relative energy 159 meV/atom; a = 3.623 Å
   Cr (0.000, 0.500, 0.500): 8 Cr at 2.56 Å, 4 Fe at 2.56 Å
   Fe (0.000, 0.000, 0.000): 12 Cr at 2.56 Å